Mixtures of solids and their lowest-energy products at 0 K (calculated)

GdBr3 + ScBr3: no products of lower energy found

Ce2Te3 + BeTe: no products of lower energy found